Crystal structures (computed, ±5 kJ/mol per atom)

Rb3K3Zn4Sn3Se13
Space group R3m (No. 160), 78 atoms in the conventional cell
Cell: a = 14.512 Å, c = 15.043 Å
K ×9; neighbours 6 Se at 3.27–3.86 Å
Rb ×9; neighbours 6 Se at 3.36–3.80 Å
Zn ×3; neighbours 4 Se at 2.41–2.47 Å
Zn ×9; neighbours 4 Se at 2.43–2.49 Å
Sn ×9; neighbours 4 Se at 2.50–2.53 Å
Se ×9; neighbours 1 Zn at 2.47 Å, 1 Sn at 2.52 Å, 2 K at 3.27 Å
Se ×3; neighbours 4 Zn at 2.41–2.49 Å
Se ×18; neighbours 1 Zn at 2.49 Å, 1 Sn at 2.53 Å, 2 K at 3.41–3.86 Å, 2 Rb at 3.59–3.80 Å
Se ×9; neighbours 1 Zn at 2.43 Å, 1 Sn at 2.50 Å, 2 Rb at 3.36 Å
Volume 914.6 Å³ per formula unit, formation energy -2425 kJ/mol

KMg6C
Space group Amm2 (No. 38), 16 atoms in the conventional cell
Cell: a = 3.384 Å, b = 8.152 Å, c = 13.890 Å
K ×2; neighbours 10 Mg at 3.29–4.15 Å, 2 K at 3.38 Å
Mg ×4; neighbours 2 C at 2.22 Å, 8 Mg at 2.73–3.49 Å, 1 K at 3.29 Å
Mg ×2; neighbours 10 Mg at 3.23–3.49 Å, 2 K at 4.15 Å
Mg ×4; neighbours 1 C at 2.35 Å, 8 Mg at 2.75–3.38 Å, 2 K at 3.58 Å
Mg ×2; neighbours 10 Mg at 3.23–3.38 Å, 2 K at 3.80 Å
C ×2; neighbours 6 Mg at 2.22–2.35 Å
Volume 191.6 Å³ per formula unit, formation energy 235 kJ/mol

MgErHg2
Space group Fm-3m (No. 225), 16 atoms in the conventional cell
Cell: a = 7.024 Å
Er ×4; neighbours 8 Hg at 3.04 Å, 6 Mg at 3.51 Å
Mg ×4; neighbours 8 Hg at 3.04 Å, 6 Er at 3.51 Å
Hg ×8; neighbours 4 Mg at 3.04 Å, 4 Er at 3.04 Å
Volume 86.6 Å³ per formula unit, formation energy -220 kJ/mol
Same arrangement of atoms: LaPmGa2, PrDyZn2, NaSrTl2, LiDyHg2

BaPr2Sc2O7
Space group P4_2/mnm (No. 136), 48 atoms in the conventional cell
Cell: a = 5.784 Å, c = 20.258 Å
Ba ×4; neighbours 12 O at 2.75–3.36 Å
Pr ×8; neighbours 7 O at 2.26–2.59 Å
Sc ×8; neighbours 6 O at 2.06–2.26 Å
O ×4; neighbours 2 Sc at 2.06 Å, 4 Ba at 2.76–3.04 Å
O ×8; neighbours 3 Pr at 2.26–2.46 Å, 1 Sc at 2.26 Å
O ×8; neighbours 2 Sc at 2.06 Å, 2 Pr at 2.52 Å, 2 Ba at 3.06 Å
O ×4; neighbours 2 Sc at 2.06 Å, 2 Pr at 2.51 Å, 2 Ba at 3.36 Å
O ×4; neighbours 2 Sc at 2.10 Å, 2 Pr at 2.59 Å, 2 Ba at 2.75 Å
Volume 169.4 Å³ per formula unit, formation energy -4365 kJ/mol
Same arrangement of atoms: BaNd2In2O7, SrTb2Fe2O7, BaGd2Sc2O7, BaNd2Sc2O7

MgH18I2O9
Space group P2_1/c (No. 14), 120 atoms in the conventional cell
Cell: a = 14.575 Å, b = 6.571 Å, c = 16.638 Å, β = 123.41 °
Mg ×4; neighbours 6 O at 2.03–2.11 Å
H ×4; neighbours 1 O at 0.97 Å
H ×4; neighbours 1 O at 0.97 Å
H ×4; neighbours 1 O at 0.98 Å
H ×4; neighbours 1 O at 0.98 Å
H ×4; neighbours 1 O at 0.98 Å
H ×4; neighbours 1 O at 0.98 Å
H ×4; neighbours 1 O at 0.98 Å
H ×4; neighbours 1 O at 0.98 Å
H ×4; neighbours 1 O at 0.97 Å
H ×4; neighbours 1 O at 0.97 Å
H ×4; neighbours 1 O at 0.97 Å
H ×4; neighbours 1 O at 0.98 Å
H ×4; neighbours 1 O at 0.97 Å
H ×4; neighbours 1 O at 0.97 Å
H ×4; neighbours 1 O at 0.97 Å
H ×4; neighbours 1 O at 0.97 Å
H ×4; neighbours 1 O at 0.97 Å
H ×4; neighbours 1 O at 0.97 Å
I ×4
I ×4
O ×4; neighbours 2 H at 0.97 Å, 1 Mg at 2.03 Å
O ×4; neighbours 2 H at 0.97 Å, 1 Mg at 2.11 Å
O ×4; neighbours 2 H at 0.98 Å, 1 Mg at 2.10 Å
O ×4; neighbours 2 H at 0.97 Å, 1 Mg at 2.04 Å
O ×4; neighbours 2 H at 0.97 Å
O ×4; neighbours 2 H at 0.97 Å, 1 Mg at 2.04 Å
O ×4; neighbours 2 H at 0.97 Å
O ×4; neighbours 2 H at 0.97 Å
O ×4; neighbours 2 H at 0.97 Å, 1 Mg at 2.03 Å
Volume 332.5 Å³ per formula unit, formation energy -3439 kJ/mol

LiLu2Re
Space group Fm-3m (No. 225), 16 atoms in the conventional cell
Cell: a = 6.811 Å
Li ×4; neighbours 8 Lu at 2.95 Å, 6 Re at 3.41 Å
Lu ×8; neighbours 4 Li at 2.95 Å, 4 Re at 2.95 Å, 6 Lu at 3.41 Å
Re ×4; neighbours 8 Lu at 2.95 Å, 6 Li at 3.41 Å
Volume 79.0 Å³ per formula unit, formation energy 47 kJ/mol
Same arrangement of atoms: TiFe2Sb, CrNi2In, Zr2IrCu, VMn2Si

FeOF
Space group Pm (No. 6), 36 atoms in the conventional cell
Cell: a = 9.243 Å, b = 3.032 Å, c = 13.794 Å, β = 90.03 °
Fe ×1; neighbours 6 O at 1.99 Å
Fe ×1; neighbours 3 O at 1.89 Å, 3 F at 2.04–2.08 Å
Fe ×1; neighbours 3 O at 1.86 Å, 3 F at 2.14–2.20 Å
Fe ×1; neighbours 3 O at 1.81–1.88 Å, 3 F at 2.14–2.20 Å
Fe ×1; neighbours 6 F at 1.92–1.99 Å
Fe ×1; neighbours 3 O at 1.91 Å, 3 F at 2.03–2.09 Å
Fe ×1; neighbours 3 O at 1.86–1.90 Å, 3 F at 2.09–2.16 Å
Fe ×1; neighbours 3 O at 1.88–1.89 Å, 3 F at 2.04–2.16 Å
Fe ×1; neighbours 3 O at 1.87–1.89 Å, 3 F at 2.10–2.13 Å
Fe ×1; neighbours 3 O at 1.91 Å, 3 F at 2.00–2.06 Å
Fe ×1; neighbours 3 O at 1.83–1.92 Å, 3 F at 2.11–2.14 Å
Fe ×1; neighbours 3 O at 1.87–1.91 Å, 3 F at 2.07–2.13 Å
O ×1; neighbours 3 Fe at 1.86–1.89 Å
O ×1; neighbours 3 Fe at 1.81–1.99 Å
O ×1; neighbours 3 Fe at 1.86–2.00 Å
O ×1; neighbours 3 Fe at 1.88 Å
O ×1; neighbours 3 Fe at 1.89–1.91 Å
O ×1; neighbours 3 Fe at 1.90 Å
O ×1; neighbours 3 Fe at 1.88–1.92 Å
O ×1; neighbours 3 Fe at 1.86–1.91 Å
O ×1; neighbours 3 Fe at 1.89–1.91 Å
O ×1; neighbours 3 Fe at 1.87–1.92 Å
O ×1; neighbours 3 Fe at 1.87–1.99 Å
O ×1; neighbours 3 Fe at 1.83–1.99 Å
F ×1; neighbours 3 Fe at 2.03–2.14 Å
F ×1; neighbours 3 Fe at 1.92–2.20 Å
F ×1; neighbours 3 Fe at 1.98–2.20 Å
F ×1; neighbours 3 Fe at 2.09–2.14 Å
F ×1; neighbours 3 Fe at 1.99–2.16 Å
F ×1; neighbours 3 Fe at 1.95–2.16 Å
F ×1; neighbours 3 Fe at 2.09 Å
F ×1; neighbours 3 Fe at 2.04–2.13 Å
F ×1; neighbours 3 Fe at 2.06–2.14 Å
F ×1; neighbours 3 Fe at 2.00–2.13 Å
F ×1; neighbours 3 Fe at 2.04–2.11 Å
F ×1; neighbours 3 Fe at 2.07 Å
Volume 32.2 Å³ per formula unit, formation energy -599 kJ/mol

Zr2Zn
Space group I4/mmm (No. 139), 6 atoms in the conventional cell
Cell: a = 3.283 Å, c = 11.264 Å
Zr ×4; neighbours 4 Zn at 2.91 Å, 9 Zr at 3.13–3.53 Å
Zn ×2; neighbours 8 Zr at 2.91 Å
Volume 60.7 Å³ per formula unit, formation energy -55 kJ/mol
Same arrangement of atoms: MgTb2